# Relaxed crystal structures (calculated, machine-learned potential, ±5 kJ/mol per atom)

MgVF5
Space group C2/c (No. 15), 28 atoms in the conventional cell
Cell: a = 8.443 Å, b = 6.070 Å, c = 7.379 Å, β = 116.45 °
Mg ×4 at 0.5000 0.0304 0.2500
V ×4 at 0.0000 0.0000 0.0000
F ×4 at 0.0000 0.1259 0.7500
F ×8 at 0.7477 0.4639 0.6356
F ×8 at 0.5214 0.1965 0.9511
Volume 84.6 Å³ per formula unit, formation energy -2323 kJ/mol

LiFeSiO4
Space group Pna2_1 (No. 33), 28 atoms in the conventional cell
Cell: a = 11.179 Å, b = 5.168 Å, c = 5.885 Å
Li ×4 at 0.8314 0.6930 0.0145
Fe ×4 at 0.0769 0.6851 0.2417
Si ×4 at 0.9138 0.1849 0.2496
O ×4 at 0.9353 0.8746 0.2270
O ×4 at 0.0422 0.3323 0.2726
O ×4 at 0.8456 0.2874 0.0227
O ×4 at 0.1652 0.7527 0.9764
Volume 85.0 Å³ per formula unit, formation energy -1643 kJ/mol

LiMn2P3O10
Space group P2_1/m (No. 11), 32 atoms in the conventional cell
Cell: a = 4.623 Å, b = 8.647 Å, c = 9.098 Å, β = 97.39 °
Li ×2 at 0.0000 0.0000 0.0000
Mn ×4 at 0.0344 0.0648 0.3322
P ×2 at 0.6673 0.7500 0.1756
P ×2 at 0.5986 0.2500 0.5367
P ×2 at 0.4580 0.2500 0.1380
O ×4 at 0.8396 0.8966 0.1821
O ×2 at 0.7498 0.2500 0.2350
O ×4 at 0.7694 0.3966 0.5167
O ×2 at 0.2997 0.2500 0.4472
O ×4 at 0.2823 0.1041 0.1500
O ×2 at 0.5561 0.2500 0.9724
O ×2 at 0.4429 0.7500 0.2906
Volume 180.3 Å³ per formula unit, formation energy -3930 kJ/mol

SnWO4
Space group Pnna (No. 52), 24 atoms in the conventional cell
Cell: a = 5.616 Å, b = 11.595 Å, c = 4.977 Å
Sn ×4 at 0.2500 0.5000 0.2187
W ×4 at 0.6657 0.7500 0.2500
O ×8 at 0.5964 0.6048 0.0983
O ×8 at 0.3717 0.7984 0.9995
Volume 81.0 Å³ per formula unit, formation energy -1153 kJ/mol

K4H10P4TeO20
Space group C2/c (No. 15), 156 atoms in the conventional cell
Cell: a = 9.646 Å, b = 11.330 Å, c = 16.989 Å, β = 99.29 °
K ×4 at 0.5000 0.4239 0.7500
K ×8 at 0.3290 0.1222 0.4309
K ×4 at 0.5000 0.2086 0.2500
Te ×4 at 0.5000 0.5000 0.0000
P ×8 at 0.4898 0.8560 0.1349
P ×8 at 0.7045 0.9374 0.2634
H ×8 at 0.5277 0.3426 0.5952
H ×8 at 0.8559 0.8811 0.4029
H ×8 at 0.1320 0.8715 0.4260
H ×8 at 0.7183 0.1719 0.4210
H ×8 at 0.6094 0.1793 0.4769
O ×8 at 0.5990 0.3950 0.5772
O ×8 at 0.8699 0.8772 0.4619
O ×8 at 0.1202 0.9577 0.4250
O ×8 at 0.6232 0.1595 0.7045
O ×8 at 0.3989 0.0462 0.6715
O ×8 at 0.5350 0.0958 0.5624
O ×8 at 0.4158 0.2598 0.6306
O ×8 at 0.8382 0.8817 0.3013
O ×8 at 0.2924 0.0531 0.2766
O ×8 at 0.6293 0.2091 0.4261
Volume 458.1 Å³ per formula unit, formation energy -6976 kJ/mol

Ba4SrHf5O15
Space group R-3m (No. 166), 75 atoms in the conventional cell
Cell: a = 5.875 Å, c = 35.958 Å
Ba ×6 at 0.6667 0.3333 0.4337
Ba ×6 at 0.3333 0.6667 0.3666
Sr ×3 at 0.0000 0.0000 0.5000
Hf ×6 at 0.6667 0.3333 0.5330
Hf ×3 at 0.3333 0.6667 0.6667
Hf ×6 at 0.0000 0.0000 0.5995
O ×9 at 0.5000 0.0000 0.5000
O ×18 at 0.1666 0.3332 0.6332
O ×18 at 0.8345 0.6690 0.5659
Volume 358.3 Å³ per formula unit, formation energy -8999 kJ/mol

* * *

# Relaxed crystal structures (±0.05 eV per atom)

LiVF5
Space group C2/c (No. 15), 28 atoms in the conventional cell
Cell: a = 8.185 Å, b = 6.256 Å, c = 7.385 Å, β = 117.66 °
Li ×4; neighbours 4 F at 1.87–1.92 Å
V ×4; neighbours 6 F at 1.76–1.92 Å
F ×8; neighbours 1 V at 1.83 Å, 1 Li at 1.87 Å
F ×8; neighbours 1 V at 1.76 Å, 1 Li at 1.92 Å
F ×4; neighbours 2 V at 1.92 Å
Volume 83.7 Å³ per formula unit, formation energy -20.99 eV per formula unit

MgDySn
Space group I4/mmm (No. 139), 12 atoms in the conventional cell
Cell: a = 4.356 Å, c = 15.763 Å
Dy ×4; neighbours 5 Sn at 3.12–3.13 Å, 4 Mg at 3.40 Å, 8 Dy at 4.07–4.36 Å
Mg ×4; neighbours 4 Sn at 3.05 Å, 4 Mg at 3.08 Å, 4 Dy at 3.40 Å
Sn ×4; neighbours 4 Mg at 3.05 Å, 5 Dy at 3.12–3.13 Å
Volume 74.8 Å³ per formula unit, formation energy -2.03 eV per formula unit
Same arrangement of atoms: MgHoSn, MgTbSn, MgNdSn, MgPrSn

* * *

# MgFeV5O12 polymorphs (±12 kJ/mol)

A) P1, 225.9 Å³ per formula unit, relative energy 0.0 kJ/mol
   Mg: 6 O at 2.05–2.34 Å
   V: 4 to 6 O at 1.64–2.39 Å
   Fe: 6 O at 1.99–2.30 Å
   O: 1 to 3 V at 1.64–2.39 Å, 0 to 1 Fe at 1.99–2.30 Å, 0 to 1 Mg at 2.05–2.34 Å
B) P1, 235.5 Å³ per formula unit, relative energy 45.3 kJ/mol
   Mg: 5 O at 2.02–2.16 Å
   V: 4 to 6 O at 1.67–2.65 Å
   Fe: 6 O at 2.05–2.20 Å
   O: 1 to 3 V at 1.67–2.65 Å, 0 to 1 Fe at 2.05–2.20 Å, 0 to 1 Mg at 2.02–2.16 Å

* * *

# FeV2O4 polymorphs (±5 kJ/mol)

1) I4_1/amd, 74.8 Å³ per formula unit, energy above the lowest 0.0 kJ/mol
   V: 6 O at 2.02 Å
   Fe: 4 O at 1.99 Å
   O: 1 Fe at 1.99 Å, 3 V at 2.02 Å
2) I4_1/a, 74.8 Å³ per formula unit, energy above the lowest 0.0 kJ/mol
   V: 6 O at 2.01–2.03 Å
   Fe: 4 O at 1.99 Å
   O: 1 Fe at 1.99 Å, 3 V at 2.01–2.03 Å
3) Fddd, 74.8 Å³ per formula unit, energy above the lowest 0.0 kJ/mol
   V: 6 O at 2.02 Å
   Fe: 4 O at 1.99 Å
   O: 1 Fe at 1.99 Å, 3 V at 2.02 Å

* * *

# MgFeV3O8 polymorphs (±8 kJ/mol)

a) P1, 147.0 Å³ per formula unit, relative energy 0.0 kJ/mol
   Mg: 5 O at 1.91–2.12 Å
   V: 5 to 6 O at 1.75–2.24 Å
   Fe: 6 O at 1.96–2.12 Å
   O: 2 to 3 V at 1.75–2.24 Å, 0 to 1 Fe at 1.96–2.12 Å, 0 to 1 Mg at 1.91–2.12 Å
b) P1, 196.0 Å³ per formula unit, relative energy 180.7 kJ/mol
   Mg: 4 O at 1.95–1.98 Å
   V: 4 O at 1.65–1.94 Å
   Fe: 4 O at 1.94–2.04 Å
   O: 1 to 2 V at 1.65–1.94 Å, 0 to 1 Mg at 1.95–1.98 Å, 0 to 1 Fe at 1.94–2.04 Å
c) Cm, 146.5 Å³ per formula unit, relative energy 52.7 kJ/mol
   Mg: 5 O at 1.94–2.25 Å
   V: 6 O at 1.70–2.15 Å
   Fe: 6 O at 1.95–2.44 Å
   O: 1 to 3 V at 1.70–2.15 Å, 0 to 2 Fe at 1.95–2.44 Å, 0 to 2 Mg at 1.94–2.25 Å
d) P1, 146.7 Å³ per formula unit, relative energy 35.3 kJ/mol
   Mg: 4 O at 1.91–2.04 Å
   V: 6 O at 1.64–2.69 Å
   Fe: 6 O at 1.91–2.16 Å
   O: 1 to 3 V at 1.64–2.69 Å, 0 to 2 Mg at 1.91–2.04 Å, 0 to 2 Fe at 1.91–2.16 Å

* * *

# Mg6FeVO8 polymorphs (±10 kJ/mol)

1) P4/mmm, 150.3 Å³ per formula unit, energy above the lowest 0.0 kJ/mol
   Mg: 6 O at 2.07–2.13 Å
   V: 6 O at 2.11–2.14 Å
   Fe: 6 O at 2.11–2.16 Å
   O: 2 to 6 Mg at 2.07–2.13 Å, 0 to 2 Fe at 2.11–2.16 Å, 0 to 2 V at 2.11–2.14 Å

2) P4/mmm, 150.7 Å³ per formula unit, energy above the lowest 9.5 kJ/mol
   Mg: 6 O at 2.11 Å
   V: 6 O at 2.11 Å
   Fe: 6 O at 2.11 Å
   O: 4 to 6 Mg at 2.11 Å, 0 to 2 V at 2.11 Å, 0 to 2 Fe at 2.11 Å

* * *

# LiFeVP4O14 polymorphs (±7 meV/atom)

a) P1, 249.0 Å³ per formula unit, relative energy 2 meV/atom; a = 7.080 Å, b = 9.567 Å, c = 16.521 Å, α = 102.2 °, β = 96.1 °, γ = 111.6 °
   Li: 4 O at 1.91–2.12 Å
   V: 6 O at 1.84–1.98 Å
   Fe: 6 O at 1.92–2.09 Å
   P: 4 O at 1.48–1.62 Å
   O: 1 to 2 P at 1.48–1.62 Å, 0 to 1 Fe at 1.92–2.09 Å, 0 to 1 V at 1.84–1.98 Å, 0 to 1 Li at 1.91–2.12 Å
b) P1, 248.9 Å³ per formula unit, relative energy 0 meV/atom; a = 4.794 Å, b = 6.902 Å, c = 7.925 Å, α = 90.1 °, β = 90.7 °, γ = 108.4 °
   Li: 4 O at 1.92–2.10 Å
   V: 6 O at 1.84–1.99 Å
   Fe: 6 O at 1.94–2.07 Å
   P: 4 O at 1.49–1.60 Å
   O: 1 to 2 P at 1.49–1.60 Å, 0 to 1 V at 1.84–1.99 Å, 0 to 1 Li at 1.92–2.10 Å, 0 to 1 Fe at 1.94–2.07 Å
c) P1, 250.3 Å³ per formula unit, relative energy 1 meV/atom; a = 4.788 Å, b = 6.897 Å, c = 7.960 Å, α = 90.1 °, β = 90.7 °, γ = 107.8 °
   Li: 4 O at 1.90–2.05 Å
   V: 6 O at 1.83–1.99 Å
   Fe: 6 O at 1.95–2.06 Å
   P: 4 O at 1.49–1.62 Å
   O: 1 to 2 P at 1.49–1.62 Å, 0 to 1 V at 1.83–1.99 Å, 0 to 1 Fe at 1.95–2.06 Å, 0 to 1 Li at 1.90–2.05 Å
d) P1, 297.3 Å³ per formula unit, relative energy 1209 meV/atom; a = 6.905 Å, b = 9.789 Å, c = 18.600 Å, α = 80.9 °, β = 86.2 °, γ = 73.4 °
   Li: 3 to 5 O at 1.82–2.46 Å
   V: 5 to 6 O at 1.78–2.23 Å, 0 to 1 P at 2.38 Å
   Fe: 3 to 4 O at 1.93–2.57 Å
   P: 2 to 3 O at 1.48–1.90 Å, 0 to 1 V at 2.38 Å
   O: 0 to 2 P at 1.48–1.90 Å, 0 to 1 Fe at 1.93–2.57 Å, 0 to 1 O at 1.20–1.51 Å, 0 to 2 V at 1.78–2.23 Å, 0 to 1 Li at 1.82–2.46 Å
e) P1, 249.0 Å³ per formula unit, relative energy 1 meV/atom; a = 7.071 Å, b = 7.915 Å, c = 13.459 Å, α = 90.1 °, β = 97.4 °, γ = 90.2 °
   Li: 4 O at 1.92–2.12 Å
   V: 6 O at 1.84–1.99 Å
   Fe: 6 O at 1.94–2.09 Å
   P: 4 O at 1.48–1.62 Å
   O: 1 to 2 P at 1.48–1.62 Å, 0 to 1 Fe at 1.94–2.09 Å, 0 to 1 Li at 1.92–2.12 Å, 0 to 1 V at 1.84–1.99 Å
f) P1, 254.6 Å³ per formula unit, relative energy 16 meV/atom; a = 4.857 Å, b = 6.938 Å, c = 7.863 Å, α = 89.8 °, β = 88.6 °, γ = 73.9 °
   Li: 4 O at 1.95–2.07 Å
   V: 6 O at 1.81–2.00 Å
   Fe: 6 O at 1.93–2.09 Å
   P: 4 O at 1.50–1.60 Å
   O: 1 to 2 P at 1.50–1.60 Å, 0 to 1 Li at 1.95–2.07 Å, 0 to 1 V at 1.81–2.00 Å, 0 to 1 Fe at 1.93–2.09 Å
g) P1, 247.5 Å³ per formula unit, relative energy 11 meV/atom; a = 4.821 Å, b = 6.899 Å, c = 7.881 Å, α = 89.7 °, β = 89.9 °, γ = 70.8 °
   Li: 4 O at 2.01–2.21 Å
   V: 6 O at 1.84–1.98 Å
   Fe: 6 O at 1.95–2.06 Å
   P: 4 O at 1.48–1.63 Å
   O: 1 to 2 P at 1.48–1.63 Å, 0 to 1 V at 1.84–1.98 Å, 0 to 1 Fe at 1.95–2.06 Å, 0 to 1 Li at 2.01–2.21 Å

* * *

# FeVP2O8 polymorphs (±1.9 kcal/mol)

a) P2_1/m, 135.3 Å³ per formula unit, relative energy 0.0 kcal/mol; a = 4.793 Å, b = 5.743 Å, c = 9.829 Å, β = 90.4 °
   V: 6 O at 1.92–2.07 Å
   Fe: 6 O at 1.90–2.11 Å
   P: 4 O at 1.50–1.57 Å
   O: 1 P at 1.50–1.57 Å, 0 to 1 V at 1.92–2.07 Å, 0 to 1 Fe at 1.90–2.11 Å

b) P1, 139.9 Å³ per formula unit, relative energy 5.4 kcal/mol; a = 8.240 Å, b = 8.300 Å, c = 8.336 Å, α = 61.6 °, β = 61.9 °, γ = 62.0 °
   V: 6 O at 1.91–2.10 Å, 0 to 1 V at 2.86 Å
   Fe: 6 O at 1.89–2.13 Å
   P: 4 O at 1.50–1.57 Å
   O: 1 P at 1.50–1.57 Å, 0 to 1 Fe at 1.89–2.13 Å, 0 to 2 V at 1.91–2.10 Å

c) R3, 141.7 Å³ per formula unit, relative energy 2.6 kcal/mol; a = 8.498 Å, c = 20.387 Å
   V: 6 O at 1.84–2.03 Å
   Fe: 6 O at 1.91–2.18 Å
   P: 4 O at 1.50–1.55 Å
   O: 1 P at 1.50–1.55 Å, 0 to 1 V at 1.84–2.03 Å, 0 to 2 Fe at 1.91–2.18 Å

* * *

# Li6Fe5VO12 polymorphs (±4 kcal/mol)

A) C2/m, 216.6 Å³ per formula unit, energy above the lowest 0.0 kcal/mol
   Li: 6 O at 2.11–2.19 Å
   V: 6 O at 2.00 Å
   Fe: 6 O at 2.02 Å
   O: 2 to 3 Fe at 2.02 Å, 3 Li at 2.11–2.19 Å, 0 to 1 V at 2.00 Å
B) P-1, 216.7 Å³ per formula unit, energy above the lowest 0.0 kcal/mol
   Li: 6 O at 2.11–2.20 Å
   V: 6 O at 2.00 Å
   Fe: 6 O at 2.02 Å
   O: 2 to 3 Fe at 2.02 Å, 3 Li at 2.11–2.20 Å, 0 to 1 V at 2.00 Å

* * *

# Mg14FeVO16 polymorphs (±5 kcal/mol)

A) Pmmm, 297.1 Å³ per formula unit, relative energy 0.2 kcal/mol
   Mg: 6 O at 2.05–2.11 Å
   V: 6 O at 2.10–2.14 Å
   Fe: 6 O at 2.10–2.15 Å
   O: 4 to 6 Mg at 2.05–2.11 Å, 0 to 2 Fe at 2.10–2.15 Å, 0 to 2 V at 2.10–2.14 Å

B) P4/mmm, 297.1 Å³ per formula unit, relative energy 0.0 kcal/mol
   Mg: 6 O at 2.06–2.12 Å
   V: 6 O at 2.10–2.13 Å
   Fe: 6 O at 2.10–2.14 Å
   O: 4 to 6 Mg at 2.06–2.12 Å, 0 to 2 Fe at 2.10–2.14 Å, 0 to 2 V at 2.10–2.13 Å